Crystal structure (calculated, ±5 kJ/mol per atom)

### Li2AgBi
Space group F-43m (No. 216), 16 atoms in the conventional cell
Cell: a = 6.721 Å
Li ×4 at 0.7500 0.2500 0.2500; neighbours 4 Bi at 2.91 Å, 4 Li at 2.91 Å, 6 Ag at 3.36 Å
Li ×4 at 0.0000 0.0000 0.0000; neighbours 4 Li at 2.91 Å, 4 Ag at 2.91 Å, 6 Bi at 3.36 Å
Ag ×4 at 0.2500 0.7500 0.7500; neighbours 10 Li at 2.91–3.36 Å, 4 Bi at 2.91 Å
Bi ×4 at 0.0000 0.0000 0.5000; neighbours 4 Ag at 2.91 Å, 10 Li at 2.91–3.36 Å
Volume 75.9 Å³ per formula unit, formation energy -153 kJ/mol